## Crystal structures of Pd3H (calculated, machine-learned potential, ±7 meV/atom)

A) Immm, 46.0 Å³ per formula unit, energy above the lowest 0 meV/atom
   H: 6 Pd at 1.98 Å
   Pd: 2 H at 1.98 Å
   Pd: 2 H at 1.98 Å
B) P-1, 47.1 Å³ per formula unit, energy above the lowest 1 meV/atom
   H: 4 Pd at 1.75–1.81 Å
   Pd: 1 H at 1.75 Å
   Pd: 1 H at 1.75 Å
   Pd: 2 H at 1.80 Å

---

## Crystal structures of Pd3N

A) R-3c, 51.9 Å³ per formula unit, relative energy 15 meV/atom; a = 5.050 Å, c = 14.113 Å
   Pd (0.333, 0.999, 0.417): 2 N at 2.06 Å
   N (0.000, 0.000, 0.500): 6 Pd at 2.06 Å
B) Pm-3m, 64.8 Å³ per formula unit, relative energy 231 meV/atom; a = 4.017 Å
   Pd (0.000, 0.000, 0.500): 2 N at 2.01 Å
   N (0.000, 0.000, 0.000): 6 Pd at 2.01 Å
C) P6_322, 51.7 Å³ per formula unit, relative energy 0 meV/atom; a = 5.016 Å, c = 4.747 Å
   Pd (0.331, 0.000, 0.500): 2 N at 2.06 Å
   N (0.667, 0.333, 0.250): 6 Pd at 2.06 Å
D) Im-3, 56.4 Å³ per formula unit, relative energy 101 meV/atom; a = 7.670 Å
   Pd (0.500, 0.314, 0.813): 2 N at 2.04 Å
   N (0.250, 0.250, 0.750): 6 Pd at 2.04 Å